CaMn2O5 polymorphs (calculated, ±1.2 kcal/mol)

A) Pmmn, 83.3 Å³ per formula unit, relative energy 0.0 kcal/mol
   Ca: 12 O at 2.47–2.98 Å
   Mn: 6 O at 1.74–2.18 Å
   O: 2 Mn at 1.85 Å, 4 Ca at 2.49–2.90 Å
   O: 3 Mn at 1.89–1.92 Å, 2 Ca at 2.63–2.98 Å
   O: 2 Mn at 1.74–2.18 Å, 2 Ca at 2.47 Å
B) Pmc2_1, 99.0 Å³ per formula unit, relative energy 30.6 kcal/mol
   Ca: 10 O at 2.31–2.81 Å
   Mn: 5 O at 1.74–1.88 Å
   Mn: 5 O at 1.78–1.91 Å
   O: 2 Mn at 1.81–1.88 Å, 2 Ca at 2.31 Å
   O: 2 Mn at 1.74–1.91 Å, 2 Ca at 2.81 Å
   O: 2 Mn at 1.78–1.88 Å, 2 Ca at 2.33 Å
   O: 2 Mn at 1.88 Å, 2 Ca at 2.60–2.75 Å
   O: 2 Mn at 1.85 Å, 2 Ca at 2.50–2.57 Å